# Na3TSiCO7 in P2_1/m (No. 11): T = V, Cr, Fe and Cu (computed, from a machine-learned potential, ±3 kJ/mol per atom)

| compound | a (Å) | b (Å) | c (Å) | β (°) | T–O distance (Å) | formation energy (kJ/mol) |
| --- | --- | --- | --- | --- | --- | --- |
| Na3VSiCO7 | 5.183 | 6.545 | 8.790 | 92.4 | 1.92 | −2992 |
| Na3CrSiCO7 | 5.155 | 6.520 | 8.759 | 92.0 | 1.91 | −2936 |
| Na3FeSiCO7 | 5.146 | 6.507 | 8.859 | 90.7 | 1.91 | −2796 |
| Na3CuSiCO7 | 5.083 | 6.458 | 8.826 | 91.4 | 1.90 | −2419 |

* * *

# Na3XCPO7 in P2_1/m (No. 11): X = V, Mn, Fe, Co, Ni and Zn (±0.03 eV per atom)

- Na3VCPO7: a 5.129 Å, b 6.682 Å, c 8.847 Å, β 91.2 °, volume per formula unit 151.6 Å³, X–O distance 2.10 Å, formation energy from the elements -29.61 eV per formula unit
- Na3MnCPO7: a 5.105 Å, b 6.710 Å, c 8.923 Å, β 90.2 °, volume per formula unit 152.8 Å³, X–O distance 2.09 Å, formation energy from the elements -29.79 eV per formula unit
- Na3FeCPO7: a 5.113 Å, b 6.562 Å, c 8.914 Å, β 90.7 °, volume per formula unit 149.5 Å³, X–O distance 2.07 Å, formation energy from the elements -28.31 eV per formula unit
- Na3CoCPO7: a 5.099 Å, b 6.590 Å, c 8.830 Å, β 90.7 °, volume per formula unit 148.3 Å³, X–O distance 2.04 Å, formation energy from the elements -27.92 eV per formula unit
- Na3NiCPO7: a 5.084 Å, b 6.551 Å, c 8.778 Å, β 90.9 °, volume per formula unit 146.2 Å³, X–O distance 2.02 Å, formation energy from the elements -27.84 eV per formula unit
- Na3ZnCPO7: a 5.088 Å, b 6.569 Å, c 8.849 Å, β 90.0 °, volume per formula unit 147.9 Å³, X–O distance 2.00 Å, formation energy from the elements -28.98 eV per formula unit